## Relaxed crystal structures (computed, ±1.2 kcal/mol per atom)

### LaNi4Ga
Space group P-6m2 (No. 187), 6 atoms in the conventional cell
Cell: a = 5.170 Å, c = 3.875 Å
La ×1 at 0.0000 0.0000 0.0000; neighbours 3 Ga at 2.99 Å, 15 Ni at 2.99–3.23 Å, 8 La at 3.88–5.17 Å
Ga ×1 at 0.3333 0.6667 0.0000; neighbours 9 Ni at 2.46–2.99 Å, 3 La at 2.99 Å
Ni ×1 at 0.6667 0.3333 0.0000; neighbours 6 Ni at 2.43 Å, 3 Ga at 2.99 Å, 3 La at 2.99 Å
Ni ×3 at 0.9944 0.4972 0.5000; neighbours 6 Ni at 2.43–2.63 Å, 2 Ga at 2.46 Å, 4 La at 3.23 Å
Volume 89.7 Å³ per formula unit, formation energy -58 kcal/mol
Same arrangement of atoms: CeFeNi4, LaNi4Zn

### GdAl2Ge2
Space group P-3m1 (No. 164), 5 atoms in the conventional cell
Cell: a = 4.227 Å, c = 6.690 Å
Gd ×1 at 0.0000 0.0000 0.0000; neighbours 6 Ge at 2.99 Å, 6 Al at 3.41 Å, 6 Gd at 4.23 Å
Al ×2 at 0.3333 0.6667 0.3569; neighbours 4 Ge at 2.53–2.57 Å, 3 Gd at 3.41 Å
Ge ×2 at 0.3333 0.6667 0.7405; neighbours 4 Al at 2.53–2.57 Å, 3 Gd at 2.99 Å
Volume 103.5 Å³ per formula unit, formation energy -57 kcal/mol
Same arrangement of atoms: YbAl2Ge2, HoAl2Si2, TbAl2Si2, DyAl2Si2

### Mg4Si3
Space group P1 (No. 1), 14 atoms in the conventional cell
Cell: a = 6.426 Å, b = 6.591 Å, c = 7.588 Å, α = 113.86 °, β = 99.07 °, γ = 102.15 °
Mg ×1 at 0.5127 0.8306 0.4542; neighbours 6 Si at 2.60–2.93 Å, 4 Mg at 3.17–3.49 Å
Mg ×1 at 0.0810 0.1322 0.1382; neighbours 4 Si at 2.57–2.70 Å, 7 Mg at 3.06–3.52 Å
Mg ×1 at 0.1940 0.5980 0.0132; neighbours 4 Si at 2.69–2.74 Å, 6 Mg at 3.12–3.52 Å
Mg ×1 at 0.4825 0.3276 0.5140; neighbours 5 Si at 2.63–3.12 Å, 7 Mg at 3.12–3.49 Å
Mg ×1 at 0.9700 0.5880 0.4904; neighbours 4 Si at 2.70–2.90 Å, 3 Mg at 3.11–3.42 Å
Mg ×1 at 0.5875 0.0593 0.1022; neighbours 4 Si at 2.53–2.85 Å, 6 Mg at 3.06–3.43 Å
Mg ×1 at 0.7113 0.6070 0.0164; neighbours 5 Si at 2.64–2.98 Å, 6 Mg at 3.09–3.50 Å
Mg ×1 at 0.2576 0.1007 0.7698; neighbours 5 Si at 2.78–3.12 Å, 7 Mg at 3.11–3.50 Å
Si ×1 at 0.8768 0.1333 0.4231; neighbours 2 Si at 2.39 Å, 5 Mg at 2.62–3.12 Å
Si ×1 at 0.8282 0.2420 0.7519; neighbours 2 Si at 2.39–2.48 Å, 5 Mg at 2.72–3.09 Å
Si ×1 at 0.3921 0.6955 0.7574; neighbours 1 Si at 2.50 Å, 7 Mg at 2.61–2.95 Å
Si ×1 at 0.4518 0.4111 0.1788; neighbours 7 Mg at 2.53–2.82 Å
Si ×1 at 0.1179 0.8964 0.3539; neighbours 1 Si at 2.39 Å, 7 Mg at 2.69–2.98 Å
Si ×1 at 0.7867 0.8784 0.7864; neighbours 2 Si at 2.48–2.50 Å, 6 Mg at 2.64–3.12 Å
Volume 138.3 Å³ per formula unit, formation energy -1 kcal/mol

### KAlBr4
Space group P2/c (No. 13), 24 atoms in the conventional cell
Cell: a = 8.120 Å, b = 7.539 Å, c = 13.348 Å, β = 105.35 °
K ×2 at 0.5000 0.8842 0.7500; neighbours 8 Br at 3.30–3.65 Å
K ×2 at 0.0000 0.3618 0.7500; neighbours 8 Br at 3.33–3.44 Å
Al ×4 at 0.7979 0.7801 0.5501; neighbours 4 Br at 2.29–2.31 Å
Br ×4 at 0.7100 0.2360 0.8714; neighbours 1 Al at 2.30 Å, 2 K at 3.33 Å
Br ×4 at 0.6484 0.5767 0.6207; neighbours 1 Al at 2.31 Å, 2 K at 3.30–3.34 Å
Br ×4 at 0.0828 0.7142 0.6066; neighbours 1 Al at 2.29 Å, 2 K at 3.44–3.65 Å
Br ×4 at 0.7359 0.9419 0.1016; neighbours 1 Al at 2.30 Å, 2 K at 3.36–3.39 Å
Volume 197.0 Å³ per formula unit, formation energy -225 kcal/mol

### NiAl2O4
Space group Cm (No. 8), 140 atoms in the conventional cell
Cell: a = 9.821 Å, b = 5.702 Å, c = 23.259 Å, β = 98.44 °
Al ×2 at 0.0750 0.0000 0.2276; neighbours 4 O at 1.78–1.82 Å
Al ×4 at 0.9560 0.2483 0.1007; neighbours 6 O at 1.86–1.96 Å
Al ×2 at 0.9712 0.5000 0.4265; neighbours 4 O at 1.77–1.82 Å
Al ×4 at 0.8529 0.7498 0.3001; neighbours 6 O at 1.88–1.94 Å
Al ×2 at 0.2346 0.5000 0.1732; neighbours 4 O at 1.77–1.82 Å
Al ×2 at 0.3677 0.5000 0.6262; neighbours 4 O at 1.77–1.81 Å
Al ×4 at 0.2496 0.7500 0.4998; neighbours 6 O at 1.88–1.94 Å
Al ×2 at 0.1313 0.0000 0.3735; neighbours 4 O at 1.77–1.82 Å
Al ×2 at 0.2640 0.0000 0.8248; neighbours 4 O at 1.76–1.80 Å
Al ×4 at 0.6462 0.7501 0.6995; neighbours 6 O at 1.88–1.95 Å
Al ×2 at 0.5280 0.0000 0.5731; neighbours 4 O at 1.77–1.82 Å
Al ×4 at 0.5453 0.2479 0.8991; neighbours 6 O at 1.84–2.00 Å
Al ×2 at 0.4251 0.5000 0.7733; neighbours 4 O at 1.77–1.83 Å
Al ×2 at 0.0021 0.0000 0.0022; neighbours 6 O at 1.84–1.96 Å
Al ×2 at 0.3302 0.0000 0.9760; neighbours 4 O at 1.78–1.88 Å
Ni ×2 at 0.1768 0.5000 0.0250; neighbours 4 O at 1.92–1.96 Å
Ni ×2 at 0.9046 0.5000 0.1999; neighbours 6 O at 2.02–2.06 Å
Ni ×2 at 0.7038 0.5000 0.1006; neighbours 6 O at 2.00–2.04 Å
Ni ×2 at 0.3014 0.5000 0.4001; neighbours 6 O at 2.01–2.05 Å
Ni ×2 at 0.1030 0.5000 0.3002; neighbours 6 O at 2.01–2.05 Å
Ni ×2 at 0.1980 0.0000 0.5998; neighbours 6 O at 2.01–2.05 Å
Ni ×2 at 0.4997 0.5000 0.4999; neighbours 6 O at 2.01–2.04 Å
Ni ×2 at 0.5949 0.0000 0.7999; neighbours 6 O at 2.01–2.06 Å
Ni ×2 at 0.3965 0.0000 0.6996; neighbours 6 O at 2.01–2.04 Å
Ni ×2 at 0.7943 0.0000 0.8994; neighbours 6 O at 1.99–2.04 Å
O ×4 at 0.0868 0.7703 0.0507; neighbours 2 Al at 1.84 Å, 2 Ni at 1.92–2.00 Å
O ×2 at 0.0480 0.0000 0.1499; neighbours 3 Al at 1.79–1.96 Å, 1 Ni at 2.04 Å
O ×2 at 0.3741 0.5000 0.0541; neighbours 3 Al at 1.87–1.89 Å, 1 Ni at 1.96 Å
O ×4 at 0.4940 0.7484 0.2537; neighbours 2 Al at 1.78–1.88 Å, 2 Ni at 2.01 Å
O ×2 at 0.0523 0.5000 0.1452; neighbours 3 Al at 1.81–1.93 Å, 1 Ni at 2.06 Å
O ×2 at 0.8630 0.5000 0.0534; neighbours 3 Al at 1.78–1.95 Å, 1 Ni at 2.04 Å
O ×4 at 0.3146 0.7474 0.1468; neighbours 2 Al at 1.77–1.87 Å, 2 Ni at 2.02 Å
O ×2 at 0.9441 0.5000 0.3480; neighbours 3 Al at 1.81–1.94 Å, 1 Ni at 2.05 Å
O ×2 at 0.7583 0.5000 0.2543; neighbours 3 Al at 1.82–1.93 Å, 1 Ni at 2.05 Å
O ×4 at 0.8908 0.7475 0.4534; neighbours 2 Al at 1.77–1.88 Å, 2 Ni at 2.01 Å
O ×2 at 0.4484 0.5000 0.3465; neighbours 3 Al at 1.81–1.94 Å, 1 Ni at 2.04 Å
O ×2 at 0.2619 0.5000 0.2524; neighbours 3 Al at 1.82–1.94 Å, 1 Ni at 2.05 Å
O ×4 at 0.2121 0.2476 0.3470; neighbours 2 Al at 1.77–1.88 Å, 2 Ni at 2.01 Å
O ×2 at 0.3405 0.5000 0.5476; neighbours 3 Al at 1.81–1.94 Å, 1 Ni at 2.04 Å
O ×2 at 0.1542 0.5000 0.4539; neighbours 3 Al at 1.82–1.94 Å, 1 Ni at 2.05 Å
O ×4 at 0.2875 0.7473 0.6531; neighbours 2 Al at 1.77–1.88 Å, 2 Ni at 2.01 Å
O ×2 at 0.3451 0.0000 0.5463; neighbours 3 Al at 1.81–1.94 Å, 1 Ni at 2.04 Å
O ×2 at 0.1588 0.0000 0.4524; neighbours 3 Al at 1.82–1.94 Å, 1 Ni at 2.04 Å
O ×4 at 0.1087 0.7476 0.5468; neighbours 2 Al at 1.77–1.88 Å, 2 Ni at 2.01 Å
O ×2 at 0.2368 0.0000 0.7465; neighbours 3 Al at 1.80–1.93 Å, 1 Ni at 2.04 Å
O ×2 at 0.0506 0.0000 0.6535; neighbours 3 Al at 1.81–1.94 Å, 1 Ni at 2.05 Å
O ×2 at 0.7421 0.0000 0.7463; neighbours 3 Al at 1.81–1.95 Å, 1 Ni at 2.04 Å
O ×4 at 0.6860 0.7457 0.8525; neighbours 2 Al at 1.76–1.88 Å, 2 Ni at 2.02 Å
O ×2 at 0.5556 0.0000 0.6522; neighbours 3 Al at 1.82–1.94 Å, 1 Ni at 2.04 Å
O ×4 at 0.5056 0.7478 0.7467; neighbours 2 Al at 1.77–1.89 Å, 2 Ni at 2.01 Å
O ×2 at 0.6307 0.0000 0.9404; neighbours 2 Al at 1.84 Å, 2 Ni at 1.95–1.99 Å
O ×2 at 0.4443 0.0000 0.8531; neighbours 3 Al at 1.80–1.95 Å, 1 Ni at 2.06 Å
O ×2 at 0.1400 0.0000 0.9494; neighbours 4 Al at 1.88–2.00 Å
O ×2 at 0.4549 0.5000 0.8527; neighbours 3 Al at 1.83–1.93 Å, 1 Ni at 2.04 Å
O ×4 at 0.4091 0.2610 0.9506; neighbours 3 Al at 1.82–1.95 Å, 1 Ni at 2.04 Å
Volume 64.4 Å³ per formula unit, formation energy -459 kcal/mol

### MgCo3MnO8
Space group C2/m (No. 12), 26 atoms in the conventional cell
Cell: a = 9.513 Å, b = 5.723 Å, c = 5.547 Å, β = 123.77 °
Mg ×2 at 0.0000 0.0000 0.5000; neighbours 6 O at 2.06 Å
Mn ×2 at 0.0000 0.5000 0.5000; neighbours 6 O at 1.89–1.91 Å
Co ×2 at 0.0000 0.5000 0.0000; neighbours 6 O at 1.91–1.92 Å
Co ×4 at 0.2500 0.7500 0.0000; neighbours 6 O at 1.89 Å
O ×8 at 0.9881 0.7281 0.2423; neighbours 2 Co at 1.89–1.92 Å, 1 Mn at 1.89 Å, 1 Mg at 2.07 Å
O ×4 at 0.7604 0.5000 0.2318; neighbours 2 Co at 1.89 Å, 1 Mn at 1.91 Å
O ×4 at 0.2408 0.5000 0.2127; neighbours 3 Co at 1.89–1.91 Å, 1 Mg at 2.06 Å
Volume 125.5 Å³ per formula unit, formation energy -474 kcal/mol

---

## Relaxed crystal structures (±0.7 kcal/mol per atom)

ZnMo2O4
Space group Cmcm (No. 63), 28 atoms in the conventional cell
Cell: a = 2.781 Å, b = 9.584 Å, c = 10.379 Å
Zn ×4 at 0.0000 0.4195 0.2500; neighbours 6 O at 2.00–2.18 Å
Mo ×8 at 0.5000 0.3426 0.5618; neighbours 6 O at 2.04–2.15 Å, 4 Mo at 2.59–2.78 Å
O ×8 at 0.0000 0.1993 0.8694; neighbours 3 Mo at 2.04–2.08 Å, 2 Zn at 2.18 Å
O ×4 at 0.5000 0.4306 0.7500; neighbours 2 Zn at 2.00 Å, 2 Mo at 2.13 Å
O ×4 at 0.0000 0.5000 0.5000; neighbours 4 Mo at 2.15 Å
Volume 69.2 Å³ per formula unit, formation energy -282 kcal/mol

---

VO2F
Space group P1 (No. 1), 24 atoms in the conventional cell
Cell: a = 5.197 Å, b = 5.229 Å, c = 12.413 Å, α = 91.51 °, β = 90.95 °, γ = 118.17 °
V ×1 at 0.2812 0.1093 0.1642; neighbours 4 O at 1.61–2.23 Å, 2 F at 1.91–1.93 Å
V ×1 at 0.2847 0.1718 0.6783; neighbours 4 O at 1.62–2.30 Å, 2 F at 1.93–2.05 Å
V ×1 at 0.9444 0.4614 0.0080; neighbours 4 O at 1.61–2.31 Å, 2 F at 1.93 Å
V ×1 at 0.9439 0.4798 0.4933; neighbours 4 O at 1.60–2.20 Å, 2 F at 1.87–1.93 Å
V ×1 at 0.6106 0.7751 0.3406; neighbours 4 O at 1.62–2.29 Å, 2 F at 1.95–2.07 Å
V ×1 at 0.6172 0.7970 0.8298; neighbours 4 O at 1.60–2.21 Å, 2 F at 1.87–1.93 Å
O ×1 at 0.6335 0.3227 0.5490; neighbours 2 V at 1.60–2.30 Å
O ×1 at 0.5885 0.5236 0.7476; neighbours 2 V at 1.68–1.94 Å
O ×1 at 0.4385 0.5080 0.2522; neighbours 2 V at 1.63–2.11 Å
O ×1 at 0.4008 0.6879 0.4434; neighbours 2 V at 1.62–2.20 Å
O ×1 at 0.0730 0.0383 0.7792; neighbours 2 V at 1.62–2.21 Å
O ×1 at 0.3034 0.6658 0.8828; neighbours 2 V at 1.60–2.31 Å
O ×1 at 0.1358 0.3306 0.6082; neighbours 2 V at 1.63–2.09 Å
O ×1 at 0.9645 0.9775 0.2161; neighbours 2 V at 1.61–2.29 Å
O ×1 at 0.2596 0.8500 0.0800; neighbours 2 V at 1.65–2.08 Å
O ×1 at 0.7764 0.1923 0.9191; neighbours 2 V at 1.64–2.10 Å
O ×1 at 0.8845 0.6528 0.3914; neighbours 2 V at 1.68–1.92 Å
O ×1 at 0.7377 0.3714 0.1108; neighbours 2 V at 1.61–2.23 Å
F ×1 at 0.5597 0.0101 0.7221; neighbours 2 V at 1.87–2.05 Å
F ×1 at 0.4875 0.0407 0.2795; neighbours 2 V at 1.91–1.95 Å
F ×1 at 0.2181 0.3333 0.0553; neighbours 2 V at 1.93 Å
F ×1 at 0.9217 0.1640 0.4123; neighbours 2 V at 1.87–2.07 Å
F ×1 at 0.1181 0.8175 0.5895; neighbours 2 V at 1.93 Å
F ×1 at 0.8167 0.7193 0.9472; neighbours 2 V at 1.93 Å
Volume 49.5 Å³ per formula unit, formation energy -228 kcal/mol